## Relaxed crystal structure (computed, ±0.05 eV/atom)

Sm6Fe13Pb
Space group I4/mcm (No. 140), 80 atoms in the conventional cell
Cell: a = 8.003 Å, c = 23.016 Å
Sm ×8 at 0.0000 0.0000 0.1063; neighbours 12 Fe at 3.01–3.22 Å, 1 Pb at 3.31 Å, 5 Sm at 3.53–4.89 Å
Sm ×16 at 0.1621 0.6621 0.3130; neighbours 4 Fe at 2.92–3.28 Å, 2 Pb at 3.33 Å, 10 Sm at 3.52–4.24 Å
Fe ×4 at 0.5000 0.0000 0.0000; neighbours 12 Fe at 2.40–2.56 Å
Fe ×16 at 0.7081 0.5668 0.5000; neighbours 11 Fe at 2.40–3.50 Å, 2 Sm at 3.01 Å
Fe ×16 at 0.1781 0.6781 0.4398; neighbours 9 Fe at 2.45–2.77 Å, 3 Sm at 2.92–3.13 Å
Fe ×16 at 0.3851 0.8851 0.4041; neighbours 7 Fe at 2.48–2.65 Å, 5 Sm at 3.07–3.28 Å
Pb ×4 at 0.5000 0.5000 0.2500; neighbours 10 Sm at 3.31–3.33 Å
Volume 368.5 Å³ per formula unit, formation energy -0.105 eV/atom